Crystal structures of Ta2MnRe (calculated, ±3 kJ/mol)

A) Immm, 61.6 Å³ per formula unit, energy above the lowest 99.6 kJ/mol; a = 3.172 Å, b = 4.529 Å, c = 8.571 Å
   Ta (0.500, 0.500, 0.752): 4 Mn at 2.65–3.13 Å, 4 Re at 2.68–3.11 Å, 6 Ta at 2.77–3.17 Å
   Mn (0.500, 0.000, 0.500): 8 Ta at 2.65–3.13 Å, 4 Re at 2.76 Å, 2 Mn at 3.17 Å
   Re (0.500, 0.000, 0.000): 8 Ta at 2.68–3.11 Å, 4 Mn at 2.76 Å, 2 Re at 3.17 Å

B) Fm-3m, 61.0 Å³ per formula unit, energy above the lowest 0.0 kJ/mol; a = 6.250 Å
   Ta (0.750, 0.250, 0.250): 4 Re at 2.71 Å, 4 Mn at 2.71 Å, 6 Ta at 3.13 Å
   Mn (0.500, 0.000, 0.500): 8 Ta at 2.71 Å, 6 Re at 3.13 Å
   Re (0.500, 0.000, 0.000): 8 Ta at 2.71 Å, 6 Mn at 3.13 Å

Crystal structures of Ta2N (±0.5 kcal/mol)

A) P-3m1, 39.9 Å³ per formula unit, energy above the lowest 7.6 kcal/mol
   Ta: 3 N at 2.17 Å
   N: 6 Ta at 2.17 Å

B) P-31m, 39.6 Å³ per formula unit, energy above the lowest 0.0 kcal/mol
   Ta: 3 N at 2.14–2.16 Å
   N: 6 Ta at 2.16 Å
   N: 6 Ta at 2.14 Å

Crystal structures of Ta2RuOs (±3 kJ/mol)

a) I4/mmm, 62.9 Å³ per formula unit, energy above the lowest 0.0 kJ/mol; a = 4.301 Å, c = 6.804 Å
   Ta (0.500, 0.000, 0.250): 4 Os at 2.74 Å, 4 Ru at 2.74 Å, 6 Ta at 3.04–3.40 Å
   Os (0.000, 0.000, 0.000): 8 Ta at 2.74 Å, 6 Ru at 3.04–3.40 Å
   Ru (0.500, 0.500, 0.000): 8 Ta at 2.74 Å, 6 Os at 3.04–3.40 Å
b) Fm-3m, 62.8 Å³ per formula unit, energy above the lowest 10.3 kJ/mol; a = 6.311 Å
   Ta (0.750, 0.750, 0.750): 4 Ru at 2.73 Å, 4 Os at 2.73 Å, 6 Ta at 3.16 Å
   Os (0.000, 0.000, 0.000): 8 Ta at 2.73 Å, 6 Ru at 3.16 Å
   Ru (0.000, 0.500, 0.000): 8 Ta at 2.73 Å, 6 Os at 3.16 Å

Crystal structures of Ta2TcRe (±0.6 kcal/mol)

A) Imm2, 64.0 Å³ per formula unit, energy above the lowest 15.2 kcal/mol; a = 3.168 Å, b = 4.447 Å, c = 9.078 Å
   Ta (0.000, 0.000, 0.254): 4 Re at 2.73 Å, 4 Tc at 2.74–3.20 Å, 6 Ta at 2.82–3.17 Å
   Ta (0.500, 0.000, 0.997): 4 Tc at 2.73 Å, 4 Re at 2.74–3.20 Å, 6 Ta at 2.82–3.17 Å
   Re (0.500, 0.500, 0.250): 8 Ta at 2.73–3.20 Å, 4 Tc at 2.77–3.18 Å, 2 Re at 3.17 Å
   Tc (0.000, 0.500, 1.000): 8 Ta at 2.73–3.20 Å, 4 Re at 2.77–3.18 Å, 2 Tc at 3.17 Å

B) Fm-3m, 63.7 Å³ per formula unit, energy above the lowest 0.0 kcal/mol; a = 6.340 Å
   Ta (0.750, 0.750, 0.750): 4 Tc at 2.75 Å, 4 Re at 2.75 Å, 6 Ta at 3.17 Å
   Re (0.000, 0.000, 0.000): 8 Ta at 2.75 Å, 6 Tc at 3.17 Å
   Tc (0.500, 0.000, 0.000): 8 Ta at 2.75 Å, 6 Re at 3.17 Å